Crystal structures (computed, ±0.07 eV/atom)

ScZrTc2
Space group Fm-3m (No. 225), 16 atoms in the conventional cell
Cell: a = 6.496 Å
Zr ×4 at 0.5000 0.0000 0.5000; neighbours 8 Tc at 2.81 Å, 6 Sc at 3.25 Å
Sc ×4 at 0.5000 0.0000 0.0000; neighbours 8 Tc at 2.81 Å, 6 Zr at 3.25 Å
Tc ×8 at 0.2500 0.2500 0.2500; neighbours 4 Sc at 2.81 Å, 4 Zr at 2.81 Å, 6 Tc at 3.25 Å
Volume 68.5 Å³ per formula unit, formation energy −0.204 eV/atom

---

HICl4O4
Space group P1 (No. 1), 20 atoms in the conventional cell
Cell: a = 4.245 Å, b = 9.444 Å, c = 11.856 Å, α = 88.60 °, β = 85.64 °, γ = 81.16 °
H ×1 at 0.9173 0.5998 0.6556; neighbours 1 O at 0.99 Å
H ×1 at 0.0006 0.4736 0.9140; neighbours 1 Cl at 1.32 Å
I ×1 at 0.9558 0.1044 0.0036; neighbours 3 Cl at 2.31–2.46 Å
I ×1 at 0.4982 0.8997 0.4911; neighbours 4 Cl at 2.39–2.52 Å
Cl ×1 at 0.1533 0.4064 0.9973; neighbours 1 H at 1.32 Å
Cl ×1 at 0.8629 0.8696 0.0103; neighbours 1 I at 2.31 Å
Cl ×1 at 0.5799 0.6318 0.5189; neighbours 1 I at 2.52 Å
Cl ×1 at 0.4150 0.1558 0.4756; neighbours 1 I at 2.39 Å
Cl ×1 at 0.8639 0.9139 0.6388; neighbours 1 I at 2.45 Å
Cl ×1 at 0.1346 0.8824 0.3423; neighbours 1 I at 2.45 Å
Cl ×1 at 0.2836 0.0517 0.8247; neighbours 1 I at 2.46 Å
Cl ×1 at 0.6266 0.1485 0.1820; neighbours 1 I at 2.45 Å
O ×1 at 0.0309 0.5599 0.7216; neighbours 1 H at 0.99 Å, 1 O at 1.32 Å
O ×1 at 0.1969 0.4525 0.3385; neighbours 1 O at 1.21 Å
O ×1 at 0.6582 0.3204 0.7508; neighbours 1 O at 1.20 Å
O ×1 at 0.5066 0.6239 0.1456; neighbours 1 O at 1.21 Å
O ×1 at 0.8052 0.5658 0.8053; neighbours 1 O at 1.32 Å
O ×1 at 0.9990 0.3830 0.3120; neighbours 1 O at 1.21 Å
O ×1 at 0.8158 0.3074 0.6618; neighbours 1 O at 1.20 Å
O ×1 at 0.6960 0.6494 0.2103; neighbours 1 O at 1.21 Å
Volume 234.1 Å³ per formula unit, formation energy −0.132 eV/atom

---

Tb4FeGa12
Space group Im-3m (No. 229), 34 atoms in the conventional cell
Cell: a = 8.505 Å
Tb ×8 at 0.2500 0.2500 0.7500; neighbours 12 Ga at 3.01 Å, 2 Fe at 3.68 Å, 6 Tb at 4.25 Å
Ga ×12 at 0.5000 0.0000 0.7500; neighbours 8 Ga at 2.80–3.01 Å, 4 Tb at 3.01 Å
Ga ×12 at 0.5000 0.5000 0.2149; neighbours 1 Fe at 2.42 Å, 4 Ga at 2.80 Å, 4 Tb at 3.02 Å
Fe ×2 at 0.0000 0.0000 0.0000; neighbours 6 Ga at 2.42 Å, 8 Tb at 3.68 Å
Volume 307.6 Å³ per formula unit, formation energy −0.627 eV/atom

---

Mg7B
Space group P-6m2 (No. 187), 8 atoms in the conventional cell
Cell: a = 6.144 Å, c = 4.858 Å
Mg ×3 at 0.9981 0.4990 0.0000; neighbours 10 Mg at 3.00–3.09 Å
Mg ×3 at 0.1595 0.3190 0.5000; neighbours 10 Mg at 2.94–3.20 Å
Mg ×1 at 0.6667 0.3333 0.5000; neighbours 12 Mg at 3.00–3.07 Å
B ×1 at 0.0000 0.0000 0.0000
Volume 158.8 Å³ per formula unit, formation energy 0.349 eV/atom

---

MgSm2
Space group I4/mmm (No. 139), 6 atoms in the conventional cell
Cell: a = 3.755 Å, c = 12.606 Å
Sm ×4 at 0.0000 0.0000 0.1560; neighbours 4 Mg at 3.30 Å, 9 Sm at 3.56–3.93 Å
Mg ×2 at 0.0000 0.0000 0.5000; neighbours 8 Sm at 3.30 Å
Volume 88.9 Å³ per formula unit, formation energy −0.057 eV/atom

---

CaCu6O8
Space group Fm-3m (No. 225), 60 atoms in the conventional cell
Cell: a = 9.157 Å
Ca ×4 at 0.0000 0.5000 0.0000; neighbours 8 O at 2.31 Å
Cu ×24 at 0.2500 0.7500 0.5000; neighbours 4 O at 1.90 Å
O ×32 at 0.1456 0.6456 0.1456; neighbours 3 Cu at 1.90 Å, 1 Ca at 2.31 Å
Volume 192.0 Å³ per formula unit, formation energy −1.013 eV/atom

---

U3Fe4Al12
Space group P6_3/mmc (No. 194), 38 atoms in the conventional cell
Cell: a = 8.670 Å, c = 9.188 Å
U ×6 at 0.1983 0.3966 0.2500; neighbours 11 Al at 2.97–3.16 Å, 6 Fe at 3.25–3.76 Å, 2 U at 3.51 Å
Al ×4 at 0.3333 0.6667 0.0110; neighbours 3 Fe at 2.50 Å, 6 Al at 2.73–2.88 Å, 3 U at 2.99 Å
Al ×12 at 0.1600 0.3200 0.5770; neighbours 3 Fe at 2.51–2.65 Å, 6 Al at 2.73–2.88 Å, 3 U at 3.06–3.16 Å
Al ×6 at 0.5605 0.1211 0.2500; neighbours 2 Fe at 2.47 Å, 8 Al at 2.76–2.88 Å, 2 U at 2.97 Å
Al ×2 at 0.0000 0.0000 0.2500; neighbours 2 Fe at 2.30 Å, 6 Al at 2.88 Å, 3 U at 2.98 Å
Fe ×6 at 0.5000 0.0000 0.0000; neighbours 8 Al at 2.47–2.65 Å, 4 U at 3.25 Å
Fe ×2 at 0.0000 0.0000 0.0000; neighbours 8 Al at 2.30–2.51 Å, 6 U at 3.76 Å
Volume 299.1 Å³ per formula unit, formation energy −0.340 eV/atom

---

Ca3Fe2Rh2O12
Space group C2 (No. 5), 38 atoms in the conventional cell
Cell: a = 7.937 Å, b = 9.946 Å, c = 6.410 Å, β = 90.94 °
Ca ×4 at 0.2852 0.6895 0.9117; neighbours 9 O at 2.41–3.07 Å
Ca ×2 at 0.0000 0.6628 0.5000; neighbours 6 O at 2.27–2.40 Å
Fe ×2 at 0.0000 0.4712 0.0000; neighbours 6 O at 1.85–1.92 Å, 2 Rh at 2.62 Å
Fe ×2 at 0.0000 0.1091 0.5000; neighbours 4 O at 1.81 Å
Rh ×4 at 0.2612 0.4825 0.2536; neighbours 6 O at 1.81–2.07 Å, 1 Fe at 2.62 Å
O ×4 at 0.7207 0.5741 0.4567; neighbours 1 Fe at 1.81 Å, 1 Rh at 2.07 Å, 2 Ca at 2.40–2.63 Å
O ×4 at 0.1133 0.8344 0.6879; neighbours 1 Rh at 1.81 Å, 2 Ca at 2.27–2.43 Å
O ×4 at 0.0530 0.1174 0.7776; neighbours 1 Fe at 1.82 Å, 1 Rh at 2.01 Å, 2 Ca at 2.41–2.46 Å
O ×4 at 0.7701 0.4454 0.0463; neighbours 1 Fe at 1.87 Å, 1 Rh at 1.97 Å, 2 Ca at 2.48–2.69 Å
O ×4 at 0.9143 0.6165 0.8330; neighbours 1 Fe at 1.92 Å, 1 Rh at 2.00 Å, 3 Ca at 2.30–3.07 Å
O ×4 at 0.9483 0.3708 0.7645; neighbours 1 Fe at 1.85 Å, 1 Rh at 2.00 Å, 1 Ca at 2.42 Å
Volume 253.0 Å³ per formula unit, formation energy −1.525 eV/atom